# Relaxed crystal structures (computed, machine-learned potential, ±0.05 eV per atom)

Tl2CuC2O6
Space group P2_1/c (No. 14), 44 atoms in the conventional cell
Cell: a = 7.449 Å, b = 9.763 Å, c = 9.083 Å, β = 111.17 °
Tl ×4 at 0.2625 0.1083 0.3528
Tl ×4 at 0.1133 0.7943 0.5130
Cu ×4 at 0.5407 0.1106 0.0809
C ×4 at 0.5218 0.1172 0.7502
C ×4 at 0.8643 0.9510 0.0933
O ×4 at 0.4628 0.5085 0.2344
O ×4 at 0.4588 0.8143 0.1230
O ×4 at 0.7394 0.8738 0.9909
O ×4 at 0.5619 0.3274 0.1399
O ×4 at 0.8139 0.0670 0.1379
O ×4 at 0.0382 0.5875 0.6516
Volume 154.0 Å³ per formula unit, formation energy -13.56 eV per formula unit

LiHo2In
Space group Fm-3m (No. 225), 16 atoms in the conventional cell
Cell: a = 7.355 Å
Li ×4 at 0.0000 0.5000 0.0000
Ho ×8 at 0.2500 0.7500 0.2500
In ×4 at 0.5000 0.0000 0.5000
Volume 99.5 Å³ per formula unit, formation energy -1.32 eV per formula unit
Same arrangement of atoms: Tm2PtZn, Nd2CdHg, Ba2HgPb, MgCe2Pb

PrBiO4
Space group P4/nbm (No. 125), 12 atoms in the conventional cell, origin choice 2
Cell: a = 5.628 Å, c = 5.300 Å
Pr ×2 at 0.7500 0.7500 0.5000
Bi ×2 at 0.7500 0.2500 0.0000
O ×8 at 0.5571 0.4429 0.2454
Volume 83.9 Å³ per formula unit, formation energy -13.01 eV per formula unit

MoPt3
Space group R-3m (No. 166), 12 atoms in the conventional cell
Cell: a = 2.760 Å, c = 27.209 Å
Mo ×3 at 0.6667 0.3333 0.3333
Pt ×6 at 0.6667 0.3333 0.5857
Pt ×3 at 0.0000 0.0000 0.5000
Volume 59.8 Å³ per formula unit, formation energy -0.66 eV per formula unit
Same arrangement of atoms: Mg3In, MoPd3, CoPt3, MgAg3